Relaxed crystal structure (computed, ±0.03 eV per atom)

### EuCrBiHfO6
Space group F-43m (No. 216), 40 atoms in the conventional cell
Cell: a = 7.930 Å
Eu ×4 at 0.0000 0.0000 0.0000; neighbours 12 O at 2.80 Å
Hf ×4 at 0.2500 0.7500 0.7500; neighbours 6 O at 2.03 Å
Cr ×4 at 0.7500 0.2500 0.2500; neighbours 6 O at 1.93 Å
Bi ×4 at 0.5000 0.0000 0.0000; neighbours 12 O at 2.80 Å
O ×24 at 0.9934 0.2500 0.2500; neighbours 1 Cr at 1.93 Å, 1 Hf at 2.03 Å, 2 Bi at 2.80 Å, 2 Eu at 2.80 Å
Volume 124.7 Å³ per formula unit, formation energy -26.15 eV per formula unit

* * *

Relaxed crystal structure (±0.03 eV/atom)

EuCrBiSnO6
Space group P1 (No. 1), 10 atoms in the conventional cell
Cell: a = 5.588 Å, b = 5.598 Å, c = 5.635 Å, α = 60.43 °, β = 89.67 °, γ = 60.11 °
Eu ×1 at 0.2448 0.5041 0.7459; neighbours 12 O at 2.44–3.25 Å
Cr ×1 at 0.9932 0.0005 0.0055; neighbours 6 O at 1.94–2.01 Å
Sn ×1 at 0.5012 0.0044 0.4895; neighbours 6 O at 2.00–2.09 Å
Bi ×1 at 0.6631 0.5853 0.1575; neighbours 6 O at 2.29–2.85 Å
O ×1 at 0.7278 0.4905 0.8016; neighbours 1 Cr at 1.97 Å, 1 Sn at 2.09 Å, 1 Bi at 2.30 Å, 2 Eu at 2.68–2.94 Å
O ×1 at 0.2915 0.5051 0.2215; neighbours 1 Cr at 2.01 Å, 1 Sn at 2.02 Å, 1 Bi at 2.33 Å, 2 Eu at 2.70–2.96 Å
O ×1 at 0.2979 0.9866 0.2104; neighbours 1 Cr at 2.01 Å, 1 Sn at 2.02 Å, 1 Bi at 2.32 Å, 2 Eu at 2.65–3.04 Å
O ×1 at 0.7190 0.9814 0.8086; neighbours 1 Cr at 1.97 Å, 1 Sn at 2.09 Å, 1 Bi at 2.29 Å, 2 Eu at 2.64–3.00 Å
O ×1 at 0.2407 0.9961 0.7460; neighbours 1 Cr at 2.01 Å, 1 Sn at 2.05 Å, 1 Bi at 2.37 Å, 2 Eu at 2.74–2.85 Å
O ×1 at 0.8207 0.9459 0.3134; neighbours 1 Cr at 1.94 Å, 1 Sn at 2.00 Å, 2 Eu at 2.44–3.25 Å, 1 Bi at 2.85 Å
Volume 126.0 Å³ per formula unit, formation energy -2.149 eV/atom